## Relaxed crystal structures (calculated, from a machine-learned potential, ±1.2 kcal/mol per atom)

Na3YH6C3O12
Space group Pna2_1 (No. 33), 100 atoms in the conventional cell
Cell: a = 17.167 Å, b = 9.931 Å, c = 5.901 Å
Na ×4 at 0.0477 0.6274 0.9102; neighbours 6 O at 2.35–2.75 Å
Na ×4 at 0.1388 0.8616 0.4051; neighbours 6 O at 2.31–2.69 Å
Na ×4 at 0.4204 0.5177 0.4096; neighbours 6 O at 2.31–2.63 Å
Y ×4 at 0.3381 0.8256 0.6887; neighbours 9 O at 2.35–2.50 Å
H ×4 at 0.4873 0.8012 0.4429; neighbours 1 O at 0.99 Å
H ×4 at 0.4299 0.7717 0.2405; neighbours 1 O at 0.98 Å
H ×4 at 0.2661 0.7169 0.2401; neighbours 1 O at 0.99 Å
H ×4 at 0.2381 0.6224 0.4355; neighbours 1 O at 0.98 Å
H ×4 at 0.3195 0.9878 0.2407; neighbours 1 O at 0.99 Å
H ×4 at 0.2819 0.0727 0.4359; neighbours 1 O at 0.98 Å
C ×4 at 0.0989 0.5560 0.4101; neighbours 3 O at 1.27–1.31 Å
C ×4 at 0.1929 0.8125 0.9117; neighbours 3 O at 1.26–1.31 Å
C ×4 at 0.4193 0.6194 0.9131; neighbours 3 O at 1.26–1.31 Å
O ×4 at 0.2530 0.7363 0.9621; neighbours 1 C at 1.31 Å, 1 Y at 2.35 Å
O ×4 at 0.4519 0.5282 0.0278; neighbours 1 C at 1.26 Å, 3 Na at 2.32–2.38 Å
O ×4 at 0.4309 0.7472 0.9535; neighbours 1 C at 1.31 Å, 1 Y at 2.36 Å, 1 Na at 2.37 Å
O ×4 at 0.3715 0.5927 0.7509; neighbours 1 C at 1.29 Å, 2 Na at 2.31–2.47 Å, 1 Y at 2.41 Å
O ×4 at 0.3348 0.9989 0.9604; neighbours 1 C at 1.31 Å, 1 Y at 2.35 Å
O ×4 at 0.2029 0.8940 0.7457; neighbours 1 C at 1.28 Å, 2 Na at 2.31–2.63 Å, 1 Y at 2.44 Å
O ×4 at 0.1301 0.8040 0.0216; neighbours 1 C at 1.26 Å, 3 Na at 2.34–2.39 Å
O ×4 at 0.0759 0.6586 0.5189; neighbours 1 C at 1.27 Å, 2 Na at 2.38 Å
O ×4 at 0.0603 0.5023 0.2474; neighbours 1 C at 1.28 Å, 2 Na at 2.36–2.45 Å, 1 Y at 2.50 Å
O ×4 at 0.4331 0.7736 0.4070; neighbours 2 H at 0.98 Å, 1 Y at 2.39 Å, 1 Na at 2.55 Å
O ×4 at 0.2668 0.7058 0.4064; neighbours 2 H at 0.98 Å, 1 Y at 2.38 Å, 1 Na at 2.69 Å
O ×4 at 0.3129 0.9915 0.4065; neighbours 2 H at 0.98 Å, 1 Y at 2.38 Å, 1 Na at 2.75 Å
Volume 251.5 Å³ per formula unit, formation energy -1066 kcal/mol

Na3YH12C3O15
Space group P6_3 (No. 173), 68 atoms in the conventional cell
Cell: a = 11.269 Å, c = 5.833 Å
Na ×6 at 0.6356 0.0093 0.6829; neighbours 6 O at 2.32–2.56 Å
Y ×2 at 0.6667 0.3333 0.4094; neighbours 9 O at 2.34–2.49 Å
H ×6 at 0.7049 0.5816 0.6467; neighbours 1 O at 1.00 Å
H ×6 at 0.9776 0.8538 0.4357; neighbours 1 O at 0.96 Å
H ×6 at 0.2270 0.1193 0.0340; neighbours 1 O at 0.98 Å
H ×6 at 0.7273 0.5042 0.8527; neighbours 1 O at 0.98 Å
C ×6 at 0.4363 0.3168 0.1832; neighbours 3 O at 1.27–1.30 Å
O ×6 at 0.6960 0.0309 0.0683; neighbours 1 C at 1.27 Å, 1 Na at 2.33 Å
O ×6 at 0.4899 0.2189 0.6845; neighbours 2 H at 0.98 Å, 1 Y at 2.37 Å, 1 Na at 2.56 Å
O ×6 at 0.5055 0.5934 0.8417; neighbours 1 C at 1.28 Å, 2 Na at 2.32–2.43 Å, 1 Y at 2.49 Å
O ×6 at 0.7629 0.2497 0.1432; neighbours 1 C at 1.30 Å, 1 Y at 2.34 Å, 1 Na at 2.42 Å
O ×6 at 0.1600 0.1814 0.5666; neighbours 2 H at 0.96 Å, 1 Na at 2.35 Å
Volume 320.7 Å³ per formula unit, formation energy -1295 kcal/mol

NaYH8C4O12
Space group Pc (No. 7), 104 atoms in the conventional cell
Cell: a = 8.586 Å, b = 8.580 Å, c = 14.671 Å, β = 103.34 °
Na ×2 at 0.0039 0.1870 0.4803; neighbours 6 O at 2.41–2.56 Å
Na ×2 at 0.6965 0.8782 0.4810; neighbours 6 O at 2.40–2.50 Å
Y ×2 at 0.3341 0.9031 0.2671; neighbours 9 O at 2.35–2.45 Å
Y ×2 at 0.8020 0.4037 0.1944; neighbours 9 O at 2.34–2.45 Å
H ×2 at 0.6450 0.5444 0.4898; neighbours 1 O at 0.98 Å
H ×2 at 0.8302 0.5555 0.4983; neighbours 1 O at 0.98 Å
H ×2 at 0.3578 0.8238 0.4714; neighbours 1 O at 0.98 Å
H ×2 at 0.3654 0.0059 0.4628; neighbours 1 O at 0.98 Å
H ×2 at 0.7547 0.2268 0.5513; neighbours 1 O at 0.97 Å
H ×2 at 0.6361 0.1906 0.4564; neighbours 1 O at 0.96 Å
H ×2 at 0.1075 0.5296 0.5100; neighbours 1 O at 0.97 Å
H ×2 at 0.0240 0.4838 0.4107; neighbours 1 O at 0.97 Å
H ×2 at 0.3355 0.2774 0.4496; neighbours 1 O at 0.97 Å
H ×2 at 0.3263 0.2336 0.5487; neighbours 1 O at 0.97 Å
H ×2 at 0.0217 0.8255 0.5053; neighbours 1 O at 0.96 Å
H ×2 at 0.0172 0.9078 0.4105; neighbours 1 O at 0.97 Å
H ×2 at 0.5099 0.4146 0.3677; neighbours 1 O at 0.97 Å
H ×2 at 0.3823 0.5300 0.3883; neighbours 1 O at 0.97 Å
H ×2 at 0.2786 0.7326 0.5952; neighbours 1 O at 0.97 Å
H ×2 at 0.3839 0.5980 0.5711; neighbours 1 O at 0.97 Å
C ×2 at 0.6304 0.6762 0.2788; neighbours 2 O at 1.24 Å, 1 C at 1.55 Å
C ×2 at 0.5113 0.6289 0.1868; neighbours 2 O at 1.25 Å, 1 C at 1.55 Å
C ×2 at 0.0373 0.1221 0.2773; neighbours 2 O at 1.25 Å, 1 C at 1.54 Å
C ×2 at 0.0889 0.1774 0.1888; neighbours 2 O at 1.25 Å, 1 C at 1.54 Å
C ×2 at 0.1107 0.6131 0.2723; neighbours 2 O at 1.25 Å, 1 C at 1.55 Å
C ×2 at 0.0232 0.6992 0.1825; neighbours 2 O at 1.25 Å, 1 C at 1.55 Å
C ×2 at 0.5648 0.1893 0.2756; neighbours 2 O at 1.25 Å, 1 C at 1.54 Å
C ×2 at 0.5773 0.1067 0.1841; neighbours 2 O at 1.24 Å, 1 C at 1.54 Å
O ×2 at 0.7420 0.5980 0.5228; neighbours 2 H at 0.98 Å, 1 Y at 2.45 Å, 1 Na at 2.49 Å
O ×2 at 0.3986 0.9079 0.4387; neighbours 2 H at 0.98 Å, 1 Y at 2.45 Å, 1 Na at 2.50 Å
O ×2 at 0.7334 0.1559 0.4984; neighbours 2 H at 0.96 Å, 2 Na at 2.41 Å
O ×2 at 0.0153 0.4722 0.4751; neighbours 2 H at 0.97 Å, 1 Na at 2.45 Å
O ×2 at 0.2901 0.1994 0.4840; neighbours 2 H at 0.97 Å, 1 Na at 2.45 Å
O ×2 at 0.9695 0.9071 0.4643; neighbours 2 H at 0.96 Å, 2 Na at 2.42 Å
O ×2 at 0.4613 0.4527 0.4172; neighbours 2 H at 0.97 Å
O ×2 at 0.2958 0.6676 0.5441; neighbours 2 H at 0.97 Å
O ×2 at 0.5821 0.7787 0.3269; neighbours 1 C at 1.26 Å, 1 Y at 2.36 Å, 1 Na at 2.40 Å
O ×2 at 0.7613 0.6076 0.2977; neighbours 1 C at 1.24 Å, 1 Y at 2.39 Å
O ×2 at 0.3782 0.6950 0.1686; neighbours 1 C at 1.25 Å, 1 Y at 2.38 Å
O ×2 at 0.5553 0.4735 0.6372; neighbours 1 C at 1.25 Å, 1 Y at 2.34 Å
O ×2 at 0.9273 0.1957 0.3008; neighbours 1 C at 1.25 Å, 1 Y at 2.45 Å, 1 Na at 2.56 Å
O ×2 at 0.1123 0.0078 0.3193; neighbours 1 C at 1.25 Å, 1 Y at 2.39 Å
O ×2 at 0.0010 0.2732 0.1368; neighbours 1 C at 1.25 Å, 1 Y at 2.36 Å
O ×2 at 0.2169 0.1225 0.1751; neighbours 1 C at 1.25 Å, 1 Y at 2.40 Å
O ×2 at 0.2338 0.6753 0.3212; neighbours 1 C at 1.25 Å, 1 Y at 2.35 Å
O ×2 at 0.0521 0.4863 0.2896; neighbours 1 C at 1.25 Å, 1 Y at 2.38 Å
O ×2 at 0.0879 0.8181 0.1588; neighbours 1 C at 1.25 Å, 1 Y at 2.44 Å, 1 Na at 2.55 Å
O ×2 at 0.8931 0.6403 0.1399; neighbours 1 C at 1.25 Å, 1 Y at 2.38 Å
O ×2 at 0.6269 0.3215 0.2908; neighbours 1 C at 1.25 Å, 1 Y at 2.40 Å
O ×2 at 0.4913 0.1201 0.3281; neighbours 1 C at 1.25 Å, 1 Y at 2.35 Å
O ×2 at 0.6613 0.1740 0.1362; neighbours 1 C at 1.26 Å, 1 Y at 2.37 Å, 1 Na at 2.41 Å
O ×2 at 0.5011 0.9832 0.1652; neighbours 1 C at 1.24 Å, 1 Y at 2.40 Å
Volume 262.9 Å³ per formula unit, formation energy -944 kcal/mol

NaZnH2C3O7
Space group P2_1/c (No. 14), 56 atoms in the conventional cell
Cell: a = 5.860 Å, b = 15.555 Å, c = 6.887 Å, β = 100.05 °
Na ×4 at 0.4711 0.8160 0.3095; neighbours 7 O at 2.30–2.70 Å
Zn ×4 at 0.2689 0.8998 0.7137; neighbours 6 O at 2.04–2.18 Å
H ×4 at 0.1733 0.9736 0.3633; neighbours 1 O at 0.98 Å
H ×4 at 0.0486 0.8823 0.3533; neighbours 1 O at 0.99 Å
C ×4 at 0.7968 0.8492 0.7117; neighbours 2 O at 1.25 Å, 1 C at 1.55 Å
C ×4 at 0.9487 0.7672 0.7475; neighbours 2 O at 1.24–1.26 Å, 1 C at 1.55 Å
C ×4 at 0.4930 0.0370 0.9247; neighbours 2 O at 1.25 Å, 1 C at 1.54 Å
O ×4 at 0.3814 0.0238 0.7549; neighbours 1 C at 1.25 Å, 1 Zn at 2.04 Å, 1 Na at 2.70 Å
O ×4 at 0.5958 0.1051 0.9836; neighbours 1 C at 1.25 Å, 1 Zn at 2.10 Å, 1 Na at 2.34 Å
O ×4 at 0.1889 0.9145 0.4117; neighbours 2 H at 0.98 Å, 1 Zn at 2.06 Å, 1 Na at 2.45 Å
O ×4 at 0.8554 0.6994 0.7880; neighbours 1 C at 1.24 Å, 1 Na at 2.30 Å
O ×4 at 0.5825 0.8374 0.6708; neighbours 1 C at 1.25 Å, 1 Zn at 2.14 Å, 2 Na at 2.48–2.69 Å
O ×4 at 0.9038 0.9194 0.7261; neighbours 1 C at 1.25 Å, 1 Zn at 2.18 Å
O ×4 at 0.1589 0.7763 0.7334; neighbours 1 C at 1.26 Å, 1 Zn at 2.04 Å, 1 Na at 2.31 Å
Volume 154.5 Å³ per formula unit, formation energy -474 kcal/mol

Ni3NbC2H2
Space group P1 (No. 1), 8 atoms in the conventional cell
Cell: a = 4.247 Å, b = 4.254 Å, c = 4.790 Å, α = 114.04 °, β = 115.59 °, γ = 90.37 °
Nb ×1 at 0.9883 0.9984 0.9963; neighbours 2 H at 1.95–1.98 Å, 4 C at 2.12 Å
Ni ×1 at 0.7038 0.2790 0.4958; neighbours 2 H at 1.73–1.81 Å, 2 C at 1.93 Å
Ni ×1 at 0.2172 0.7096 0.4960; neighbours 2 H at 1.73–1.80 Å, 2 C at 1.93 Å
Ni ×1 at 0.5074 0.5299 0.0369; neighbours 2 H at 1.80–2.11 Å, 4 C at 2.10–2.16 Å
H ×1 at 0.2947 0.2924 0.4925; neighbours 3 Ni at 1.73–2.11 Å, 1 Nb at 1.95 Å
H ×1 at 0.8097 0.6893 0.4935; neighbours 3 Ni at 1.73–1.81 Å, 1 Nb at 1.98 Å
C ×1 at 0.9911 0.4982 0.9949; neighbours 4 Ni at 1.93–2.15 Å, 2 Nb at 2.13 Å
C ×1 at 0.4878 0.0033 0.9941; neighbours 4 Ni at 1.94–2.16 Å, 2 Nb at 2.12 Å
Volume 69.5 Å³ per formula unit, formation energy 28 kcal/mol

NdH6C3O9
Space group P-1 (No. 2), 38 atoms in the conventional cell
Cell: a = 6.019 Å, b = 7.525 Å, c = 8.825 Å, α = 98.25 °, β = 99.14 °, γ = 97.25 °
Nd ×2 at 0.4899 0.1889 0.2052; neighbours 9 O at 2.43–2.58 Å
H ×2 at 0.9555 0.1517 0.3672; neighbours 1 O at 0.97 Å
H ×2 at 0.8556 0.2505 0.5054; neighbours 1 O at 0.97 Å
H ×2 at 0.5392 0.8665 0.3776; neighbours 1 O at 0.97 Å
H ×2 at 0.2918 0.8149 0.2837; neighbours 1 O at 0.97 Å
H ×2 at 0.8846 0.4636 0.7874; neighbours 1 O at 0.98 Å
H ×2 at 0.0811 0.4071 0.7050; neighbours 1 O at 0.97 Å
C ×2 at 0.6207 0.4841 0.9873; neighbours 2 O at 1.25 Å, 1 C at 1.55 Å
C ×2 at 0.9458 0.0264 0.0717; neighbours 2 O at 1.24–1.26 Å, 1 C at 1.54 Å
C ×2 at 0.4196 0.4333 0.5326; neighbours 2 O at 1.25 Å, 1 C at 1.54 Å
O ×2 at 0.6994 0.3576 0.0438; neighbours 1 C at 1.25 Å, 1 Nd at 2.43 Å
O ×2 at 0.7316 0.9950 0.0530; neighbours 1 C at 1.26 Å, 2 Nd at 2.56–2.58 Å
O ×2 at 0.3699 0.2738 0.4593; neighbours 1 C at 1.25 Å, 1 Nd at 2.49 Å
O ×2 at 0.2817 0.4110 0.0889; neighbours 1 C at 1.26 Å, 1 Nd at 2.46 Å
O ×2 at 0.0789 0.0956 0.1946; neighbours 1 C at 1.24 Å, 1 Nd at 2.47 Å
O ×2 at 0.6460 0.5056 0.3457; neighbours 1 C at 1.25 Å, 1 Nd at 2.51 Å
O ×2 at 0.8163 0.1675 0.4070; neighbours 2 H at 0.97 Å, 1 Nd at 2.47 Å
O ×2 at 0.4354 0.8941 0.2914; neighbours 2 H at 0.97 Å, 1 Nd at 2.45 Å
O ×2 at 0.9192 0.3763 0.7048; neighbours 2 H at 0.97 Å
Volume 193.0 Å³ per formula unit, formation energy -693 kcal/mol